HfTaRu2 polymorphs (calculated, machine-learned potential, ±0.6 kcal/mol)

1) P4/mmm, 64.2 Å³ per formula unit, relative energy 0.1 kcal/mol; a = 4.516 Å, c = 3.150 Å
   Hf (0.500, 0.500, 0.000): 8 Ru at 2.75 Å, 2 Hf at 3.15 Å, 4 Ta at 3.19 Å
   Ta (0.000, 0.000, 0.000): 8 Ru at 2.75 Å, 2 Ta at 3.15 Å, 4 Hf at 3.19 Å
   Ru (0.500, 0.000, 0.500): 4 Hf at 2.75 Å, 4 Ta at 2.75 Å, 6 Ru at 3.15–3.19 Å

2) Fm-3m, 64.2 Å³ per formula unit, relative energy 0.0 kcal/mol; a = 6.357 Å
   Hf (0.000, 0.000, 0.500): 8 Ru at 2.75 Å, 6 Ta at 3.18 Å
   Ta (0.000, 0.000, 0.000): 8 Ru at 2.75 Å, 6 Hf at 3.18 Å
   Ru (0.750, 0.750, 0.250): 4 Ta at 2.75 Å, 4 Hf at 2.75 Å, 6 Ru at 3.18 Å

---

Crystal structure (±0.05 eV per atom)

YHfRu2
Space group P4/mmm (No. 123), 4 atoms in the conventional cell
Cell: a = 4.657 Å, c = 3.277 Å
Y ×1 at 0.5000 0.5000 0.0000; neighbours 8 Ru at 2.85 Å, 6 Y at 3.28–4.66 Å, 4 Hf at 3.29 Å
Hf ×1 at 0.0000 0.0000 0.0000; neighbours 8 Ru at 2.85 Å, 2 Hf at 3.28 Å, 4 Y at 3.29 Å
Ru ×2 at 0.5000 0.0000 0.5000; neighbours 4 Y at 2.85 Å, 4 Hf at 2.85 Å, 6 Ru at 3.28–3.29 Å
Volume 71.1 Å³ per formula unit, formation energy -2.09 eV per formula unit
Same arrangement of atoms: YNbTc2